# Crystal structure (calculated, from a machine-learned potential, ±5 kJ/mol per atom)

CaGdCd2
Space group Fm-3m (No. 225), 16 atoms in the conventional cell
Cell: a = 7.517 Å
Ca ×4; neighbours 8 Cd at 3.25 Å, 6 Gd at 3.76 Å
Gd ×4; neighbours 8 Cd at 3.25 Å, 6 Ca at 3.76 Å
Cd ×8; neighbours 4 Gd at 3.25 Å, 4 Ca at 3.25 Å
Volume 106.2 Å³ per formula unit, formation energy -124 kJ/mol
Same arrangement of atoms: SmTmIn2, Li2YIn, SmHoTl2, Mg2SmLu

* * *

# Crystal structures (±0.05 eV per atom)

### PdN2I2
Space group P2_1/c (No. 14), 40 atoms in the conventional cell
Cell: a = 9.099 Å, b = 9.754 Å, c = 10.404 Å, β = 97.24 °
Pd ×4 at 0.3981 0.2785 0.2665; neighbours 2 N at 1.89–1.93 Å, 2 I at 2.73–2.78 Å
Pd ×4 at 0.1691 0.7078 0.7199; neighbours 2 N at 1.87 Å, 1 I at 2.66 Å
I ×4 at 0.1060 0.1685 0.0624; neighbours 1 N at 2.02 Å
I ×4 at 0.4137 0.6735 0.5055; neighbours 1 N at 2.05 Å, 1 Pd at 2.78 Å
I ×4 at 0.1651 0.5194 0.2166; neighbours 1 N at 2.06 Å, 1 Pd at 2.66 Å
I ×4 at 0.3307 0.4525 0.8954; neighbours 1 N at 2.03 Å, 1 Pd at 2.73 Å
N ×4 at 0.3261 0.2013 0.1036; neighbours 1 Pd at 1.89 Å, 1 I at 2.02 Å
N ×4 at 0.1999 0.6789 0.5477; neighbours 1 Pd at 1.87 Å, 1 I at 2.05 Å
N ×4 at 0.3877 0.4744 0.2439; neighbours 1 Pd at 1.93 Å, 1 I at 2.06 Å
N ×4 at 0.1448 0.5429 0.8061; neighbours 1 Pd at 1.87 Å, 1 I at 2.03 Å
Volume 114.5 Å³ per formula unit, formation energy 6.75 eV per formula unit

### BaSn2S3
Space group P2_1/m (No. 11), 36 atoms in the conventional cell
Cell: a = 6.108 Å, b = 13.445 Å, c = 11.770 Å, β = 100.73 °
Ba ×2 at 0.3813 0.7500 0.0252; neighbours 7 S at 3.15–3.32 Å
Ba ×4 at 0.7075 0.4216 0.3708; neighbours 7 S at 3.13–3.47 Å
Sn ×4 at 0.0449 0.8860 0.2738; neighbours 4 S at 2.54–3.16 Å
Sn ×2 at 0.1173 0.2500 0.2934; neighbours 5 S at 2.44–3.29 Å
Sn ×4 at 0.2784 0.4484 0.0510; neighbours 4 S at 2.53–3.38 Å
Sn ×2 at 0.6581 0.7500 0.3991; neighbours 5 S at 2.59–3.35 Å
S ×2 at 0.2499 0.7500 0.4302; neighbours 3 Sn at 2.59–2.73 Å, 2 Ba at 3.26 Å
S ×2 at 0.9281 0.7500 0.1219; neighbours 2 Sn at 2.56 Å, 2 Ba at 3.18–3.32 Å
S ×2 at 0.5375 0.7500 0.7824; neighbours 3 Sn at 2.44–3.38 Å, 3 Ba at 3.13–3.18 Å
S ×4 at 0.2424 0.3936 0.4499; neighbours 2 Sn at 2.62–2.68 Å, 3 Ba at 3.17–3.25 Å
S ×4 at 0.5865 0.4212 0.7894; neighbours 3 Sn at 2.54–3.35 Å, 2 Ba at 3.15 Å
S ×4 at 0.9055 0.0725 0.1132; neighbours 4 Sn at 2.53–3.29 Å, 2 Ba at 3.22–3.47 Å
Volume 158.3 Å³ per formula unit, formation energy -7.21 eV per formula unit

### Y2O3
Space group P1 (No. 1), 100 atoms in the conventional cell
Cell: a = 10.878 Å, b = 11.600 Å, c = 11.692 Å, α = 80.61 °, β = 88.24 °, γ = 86.70 °
Y: neighbours 5 to 8 O at 2.04–3.19 Å
O: neighbours 3 to 6 Y at 2.04–3.19 Å
Volume 72.6 Å³ per formula unit, formation energy -18.85 eV per formula unit

### TmPdP
Space group Pnma (No. 62), 12 atoms in the conventional cell
Cell: a = 6.770 Å, b = 3.937 Å, c = 7.660 Å
Tm ×4 at 0.5327 0.7500 0.3126; neighbours 5 P at 2.78–2.86 Å, 6 Pd at 2.97–3.23 Å, 6 Tm at 3.51–3.94 Å
P ×4 at 0.7482 0.7500 0.6229; neighbours 4 Pd at 2.51–2.75 Å, 5 Tm at 2.78–2.86 Å
Pd ×4 at 0.6482 0.7500 0.9385; neighbours 4 P at 2.51–2.75 Å, 2 Pd at 2.96 Å, 6 Tm at 2.97–3.23 Å
Volume 51.0 Å³ per formula unit, formation energy -4.13 eV per formula unit

### RbLi6B2O6F
Space group Pnma (No. 62), 64 atoms in the conventional cell
Cell: a = 8.419 Å, b = 15.875 Å, c = 5.060 Å
Rb ×4 at 0.3763 0.7500 0.3846; neighbours 3 F at 2.78–3.13 Å, 6 O at 3.12–3.31 Å
Li ×8 at 0.2137 0.6393 0.8823; neighbours 1 F at 1.78 Å, 3 O at 1.95–2.02 Å
Li ×8 at 0.4271 0.5582 0.6356; neighbours 4 O at 1.88–2.06 Å
Li ×8 at 0.2994 0.5371 0.2015; neighbours 4 O at 1.91–2.01 Å
B ×8 at 0.5708 0.5871 0.0953; neighbours 3 O at 1.36–1.39 Å
O ×8 at 0.5784 0.5714 0.3653; neighbours 1 B at 1.39 Å, 4 Li at 1.88–2.06 Å, 1 Rb at 3.31 Å
O ×8 at 0.4293 0.6052 0.9775; neighbours 1 B at 1.36 Å, 3 Li at 1.88–1.95 Å, 1 Rb at 3.12 Å
O ×8 at 0.2102 0.5779 0.5477; neighbours 1 B at 1.39 Å, 4 Li at 1.90–2.01 Å, 1 Rb at 3.18 Å
F ×4 at 0.6827 0.7500 0.5873; neighbours 2 Li at 1.78 Å, 3 Rb at 2.78–3.13 Å
Volume 169.1 Å³ per formula unit, formation energy -41.09 eV per formula unit

### Na3TbV2O8
Space group P-3m1 (No. 164), 14 atoms in the conventional cell
Cell: a = 5.846 Å, c = 6.913 Å
Na ×2 at 0.3333 0.6667 0.1583; neighbours 10 O at 2.16–2.95 Å
Na ×1 at 0.0000 0.0000 0.5000; neighbours 6 O at 2.73 Å
Tb ×1 at 0.0000 0.0000 0.0000; neighbours 6 O at 2.23 Å
V ×2 at 0.3333 0.6667 0.7087; neighbours 4 O at 1.64–1.74 Å
O ×2 at 0.3333 0.6667 0.4712; neighbours 1 V at 1.64 Å, 1 Na at 2.16 Å
O ×6 at 0.1741 0.8259 0.8017; neighbours 1 V at 1.74 Å, 1 Tb at 2.23 Å, 4 Na at 2.73–2.95 Å
Volume 204.6 Å³ per formula unit, formation energy -36.54 eV per formula unit